# Lowest-energy products of mixtures of solids, 0 K (computed)

CeF3 + 4 Al = CeAl3 + AlF3   0 ± 4 kcal/mol
PbCl4 + Co = CoCl2 + PbCl2   -78 ± 3 kcal/mol
ScN + Ac: no products of lower energy found
Al2O3 + CeO2: no products of lower energy found
3 MgO + 3 Gd = Mg3Gd + Gd2O3   -15 ± 4 kcal/mol
NiO + Pm2O3: no products of lower energy found
Cs2Se + Pu: no products of lower energy found
GdBr3 + Sc: no products of lower energy found
MgSe + 2 K = Mg + K2Se   -18 ± 4 kcal/mol
PaCl5 + ScCl3: no products of lower energy found


RbCl + Al: no products of lower energy found
H2O + Sr ⟶ H2 + SrO   -65 ± 5 kcal/mol


2 NdI3 + Mg → MgI2 + 2 NdI2   -13 ± 4 kcal/mol
6 GeS + OsS2 → OsGe2 + 4 GeS2   -10 ± 8 kcal/mol
8 P2S3 + 8 BaS → P4S3 + P4S5 + 8 BaPS3   -264 ± 20 kcal/mol


SiS2 + 2 Eu → Si + 2 EuS
Formation energies (eV): SiS2 -2.359; Eu 0.000; Si 0.000; EuS -4.955.
ΔE = 1×(0.000) + 2×(-4.955) − 1×(-2.359) − 2×(0.000) ≈ -7.55 ± 0.17 eV

XeF6 + AsF5 → XeAsF11
Formation energies (eV): XeF6 -3.48; AsF5 -13.22; XeAsF11 -17.48.
ΔE = 1×(-17.48) − 1×(-3.48) − 1×(-13.22) = -0.78 ± 0.09 eV

MgCl2 + BeCl2: no products of lower energy found

Sb2S3 + 3 Ca → 2 Sb + 3 CaS
Formation energies (eV): Sb2S3 -1.527; Ca 0.000; Sb 0.000; CaS -4.925.
ΔE = 2×(0.000) + 3×(-4.925) − 1×(-1.527) − 3×(0.000) ≈ -13.25 ± 0.3 eV

ThCl4 + Ru: no products of lower energy found

PCl3 + GdCl3: no products of lower energy found

CrN + Er → Cr + ErN
Formation energies (eV): CrN -1.21; Er 0.00; Cr 0.00; ErN -3.91.
ΔE = 1×(0.00) + 1×(-3.91) − 1×(-1.21) − 1×(0.00) = -2.70 ± 0.3 eV

Ta2O5 + 5 Eu → 2 Ta + 5 EuO
Formation energies (eV): Ta2O5 -21.48; Eu 0.00; Ta 0.00; EuO -6.18.
ΔE = 2×(0.00) + 5×(-6.18) − 1×(-21.48) − 5×(0.00) = -9.42 ± 0.2 eV

RuF4 + 2 Mn → Ru + 2 MnF2
Formation energies (eV): RuF4 -8.230; Mn 0.000; Ru 0.000; MnF2 -8.967.
ΔE = 1×(0.000) + 2×(-8.967) − 1×(-8.230) − 2×(0.000) ≈ -9.70 ± 0.14 eV

MgSe + Tb2Se3: no products of lower energy found